Relaxed crystal structure (computed, ±3 kJ/mol per atom)

Na2Sc4Ti4Si3S9O48
Space group P1 (No. 1), 210 atoms in the conventional cell
Cell: a = 8.585 Å, b = 14.886 Å, c = 22.279 Å, α = 90.11 °, β = 90.10 °, γ = 90.09 °
Na: neighbours 5 to 8 O at 2.26–3.01 Å
Sc: neighbours 6 O at 1.89–2.20 Å
Ti: neighbours 6 O at 1.71–2.18 Å
Si: neighbours 4 O at 1.57–1.71 Å
S: neighbours 4 O at 1.44–1.50 Å
O: neighbours 0 to 1 Si at 1.57–1.71 Å, 0 to 1 Sc at 1.89–2.20 Å, 0 to 1 Na at 2.26–3.01 Å, 0 to 1 Ti at 1.71–2.18 Å, 0 to 1 S at 1.44–1.50 Å
Volume 949.0 Å³ per formula unit, formation energy -16505 kJ/mol

Relaxed crystal structures (±5 kJ/mol per atom)

### Na3ScTiSi2SO12
Space group Cc (No. 9), 80 atoms in the conventional cell
Cell: a = 15.120 Å, b = 8.967 Å, c = 9.056 Å, β = 125.65 °
Na ×4 at 0.1818 0.9291 0.6134; neighbours 7 O at 2.30–2.91 Å
Na ×4 at 0.8235 0.9354 0.8889; neighbours 8 O at 2.34–3.01 Å
Na ×4 at 0.2690 0.2304 0.5334; neighbours 6 O at 2.30–2.82 Å
Sc ×4 at 0.3931 0.2423 0.3502; neighbours 6 O at 1.99–2.22 Å
Ti ×4 at 0.5991 0.7319 0.6353; neighbours 6 O at 1.82–2.31 Å
Si ×4 at 0.8476 0.6036 0.9621; neighbours 4 O at 1.59–1.68 Å
Si ×4 at 0.9976 0.0466 0.2511; neighbours 4 O at 1.59–1.67 Å
S ×4 at 0.6477 0.0875 0.5286; neighbours 4 O at 1.45–1.48 Å
O ×4 at 0.3284 0.1388 0.1135; neighbours 1 Si at 1.59 Å, 1 Sc at 1.99 Å, 1 Na at 2.30 Å
O ×4 at 0.4290 0.4413 0.2910; neighbours 1 Si at 1.59 Å, 1 Sc at 2.03 Å, 2 Na at 2.49–3.01 Å
O ×4 at 0.5399 0.1358 0.4684; neighbours 1 S at 1.45 Å, 1 Sc at 2.05 Å
O ×4 at 0.6665 0.8767 0.8909; neighbours 1 S at 1.47 Å, 1 Ti at 2.31 Å, 1 Na at 2.44 Å
O ×4 at 0.5765 0.5624 0.7228; neighbours 1 Si at 1.67 Å, 1 Ti at 1.84 Å, 2 Na at 2.60–2.91 Å
O ×4 at 0.4676 0.8229 0.5289; neighbours 1 Si at 1.68 Å, 1 Ti at 1.82 Å, 1 Na at 2.92 Å
O ×4 at 0.2254 0.3340 0.2027; neighbours 1 S at 1.48 Å, 1 Sc at 2.22 Å, 3 Na at 2.46–2.82 Å
O ×4 at 0.9192 0.8534 0.5759; neighbours 1 Si at 1.59 Å, 1 Sc at 2.10 Å, 2 Na at 2.35–2.39 Å
O ×4 at 0.3332 0.0710 0.4171; neighbours 1 Si at 1.60 Å, 1 Sc at 2.05 Å, 2 Na at 2.30–2.34 Å
O ×4 at 0.7577 0.6953 0.7748; neighbours 1 Si at 1.65 Å, 1 Ti at 1.98 Å, 3 Na at 2.31–2.68 Å
O ×4 at 0.0850 0.1431 0.4356; neighbours 1 Si at 1.65 Å, 1 Ti at 1.87 Å, 2 Na at 2.38–2.50 Å
O ×4 at 0.6623 0.9264 0.5654; neighbours 1 S at 1.47 Å, 1 Ti at 2.25 Å, 2 Na at 2.49–2.51 Å
Volume 249.4 Å³ per formula unit, formation energy -5352 kJ/mol

### Ag4MgZn2O8
Space group P-1 (No. 2), 15 atoms in the conventional cell
Cell: a = 3.072 Å, b = 8.128 Å, c = 8.301 Å, α = 101.49 °, β = 97.02 °, γ = 94.58 °
Mg ×1 at 0.5000 0.0000 0.0000; neighbours 6 O at 2.02–2.12 Å
Zn ×2 at 0.2341 0.2965 0.6998; neighbours 4 O at 2.03 Å
Ag ×2 at 0.6570 0.9506 0.6673; neighbours 4 O at 2.05–2.13 Å
Ag ×2 at 0.0969 0.3290 0.0403; neighbours 5 O at 2.04–2.54 Å
O ×2 at 0.9983 0.9020 0.1185; neighbours 2 Mg at 2.02–2.11 Å, 2 Ag at 2.04 Å
O ×2 at 0.4981 0.7823 0.8097; neighbours 3 Ag at 2.04–2.54 Å, 1 Mg at 2.12 Å
O ×2 at 0.3341 0.8282 0.4346; neighbours 2 Zn at 2.03 Å, 2 Ag at 2.08–2.13 Å
O ×2 at 0.8020 0.4210 0.8346; neighbours 2 Zn at 2.03 Å, 2 Ag at 2.07–2.13 Å
Volume 200.4 Å³ per formula unit, formation energy -1000 kJ/mol

### Fe19Si12O48
Space group P-1 (No. 2), 79 atoms in the conventional cell
Cell: a = 7.521 Å, b = 11.222 Å, c = 11.269 Å, α = 68.36 °, β = 74.83 °, γ = 81.65 °
Fe ×1 at 0.0000 0.0000 0.5000; neighbours 6 O at 2.06–2.17 Å
Fe ×2 at 0.2648 0.0056 0.2276; neighbours 6 O at 1.97–2.18 Å
Fe ×2 at 0.2567 0.0097 0.7247; neighbours 6 O at 1.95–2.15 Å
Fe ×2 at 0.3207 0.3418 0.9954; neighbours 6 O at 2.01–2.24 Å
Fe ×2 at 0.6827 0.1630 0.9944; neighbours 6 O at 2.00–2.25 Å
Fe ×2 at 0.0713 0.3282 0.2751; neighbours 6 O at 1.93–2.20 Å
Fe ×2 at 0.0707 0.3258 0.7714; neighbours 6 O at 1.97–2.10 Å
Fe ×2 at 0.3316 0.3359 0.4995; neighbours 6 O at 2.07–2.21 Å
Fe ×2 at 0.6010 0.3361 0.2297; neighbours 6 O at 1.95–2.16 Å
Fe ×2 at 0.5883 0.3371 0.7195; neighbours 6 O at 1.99–2.34 Å
Si ×2 at 0.3857 0.1351 0.4038; neighbours 4 O at 1.61–1.67 Å
Si ×2 at 0.3359 0.0963 0.9075; neighbours 4 O at 1.62–1.67 Å
Si ×2 at 0.9862 0.2371 0.0968; neighbours 4 O at 1.60–1.66 Å
Si ×2 at 0.3249 0.5687 0.0974; neighbours 4 O at 1.60–1.65 Å
Si ×2 at 0.9473 0.1966 0.5966; neighbours 4 O at 1.60–1.68 Å
Si ×2 at 0.2765 0.5317 0.5982; neighbours 4 O at 1.61–1.66 Å
O ×2 at 0.2582 0.0013 0.0559; neighbours 1 Si at 1.62 Å, 2 Fe at 1.97–2.08 Å
O ×2 at 0.1632 0.1924 0.1685; neighbours 1 Si at 1.66 Å, 3 Fe at 2.05–2.23 Å
O ×2 at 0.2674 0.0326 0.3931; neighbours 1 Si at 1.61 Å, 2 Fe at 2.00–2.06 Å
O ×2 at 0.0181 0.0436 0.6684; neighbours 1 Si at 1.68 Å, 3 Fe at 2.00–2.18 Å
O ×2 at 0.3666 0.1293 0.5525; neighbours 1 Si at 1.62 Å, 2 Fe at 1.95–2.16 Å
O ×2 at 0.5982 0.1382 0.3192; neighbours 1 Si at 1.63 Å, 2 Fe at 2.00–2.07 Å
O ×2 at 0.3197 0.2877 0.3293; neighbours 1 Si at 1.67 Å, 3 Fe at 2.05–2.20 Å
O ×2 at 0.8652 0.1257 0.1069; neighbours 1 Si at 1.60 Å, 2 Fe at 2.00–2.03 Å
O ×2 at 0.2172 0.4523 0.1054; neighbours 1 Si at 1.60 Å, 2 Fe at 2.01–2.04 Å
O ×2 at 0.0626 0.3009 0.6063; neighbours 1 Si at 1.60 Å, 2 Fe at 2.00–2.07 Å
O ×2 at 0.1831 0.1458 0.8188; neighbours 1 Si at 1.62 Å, 2 Fe at 2.01–2.10 Å
O ×2 at 0.4594 0.9973 0.8333; neighbours 1 Si at 1.67 Å, 3 Fe at 2.01–2.25 Å
O ×2 at 0.5886 0.3336 0.0515; neighbours 1 Si at 1.65 Å, 3 Fe at 2.05–2.24 Å
O ×2 at 0.0826 0.3191 0.9467; neighbours 1 Si at 1.62 Å, 2 Fe at 1.97–2.08 Å
O ×2 at 0.2047 0.6684 0.1685; neighbours 1 Si at 1.64 Å, 3 Fe at 2.00–2.23 Å
O ×2 at 0.8700 0.3272 0.1798; neighbours 1 Si at 1.64 Å, 2 Fe at 1.95–2.08 Å
O ×2 at 0.5057 0.5225 0.1630; neighbours 1 Si at 1.64 Å, 3 Fe at 2.03–2.34 Å
O ×2 at 0.6029 0.3657 0.3924; neighbours 1 Si at 1.61 Å, 2 Fe at 1.98–2.08 Å
O ×2 at 0.4537 0.2066 0.9091; neighbours 1 Si at 1.63 Å, 3 Fe at 2.09–2.17 Å
O ×2 at 0.3383 0.3795 0.6743; neighbours 1 Si at 1.66 Å, 3 Fe at 2.02–2.21 Å
O ×2 at 0.7365 0.1861 0.6833; neighbours 1 Si at 1.63 Å, 2 Fe at 2.00 Å
O ×2 at 0.0621 0.5269 0.6825; neighbours 1 Si at 1.64 Å, 2 Fe at 1.93–2.10 Å
O ×2 at 0.2971 0.5351 0.4515; neighbours 1 Si at 1.61 Å, 2 Fe at 1.99–2.09 Å
O ×2 at 0.9674 0.2051 0.4467; neighbours 1 Si at 1.62 Å, 2 Fe at 1.95–2.15 Å
Volume 851.9 Å³ per formula unit, formation energy -17463 kJ/mol

### Li5NiSi2O8
Space group C2 (No. 5), 32 atoms in the conventional cell
Cell: a = 7.207 Å, b = 7.290 Å, c = 6.208 Å, β = 90.39 °
Li ×4 at 0.1893 0.9820 0.7616; neighbours 4 O at 1.88–2.24 Å
Li ×2 at 0.5000 0.1947 0.5000; neighbours 4 O at 1.85–2.03 Å
Li ×2 at 0.5000 0.8311 0.0000; neighbours 4 O at 1.91–1.97 Å
Li ×2 at 0.5000 0.1823 0.0000; neighbours 4 O at 1.90–1.95 Å
Si ×4 at 0.1761 0.9937 0.2456; neighbours 4 O at 1.59–1.68 Å
Ni ×2 at 0.5000 0.8225 0.5000; neighbours 4 O at 1.82–1.87 Å
O ×4 at 0.3078 0.9922 0.4674; neighbours 1 Si at 1.67 Å, 1 Ni at 1.87 Å, 2 Li at 2.02 Å
O ×4 at 0.3015 0.0027 0.0353; neighbours 1 Si at 1.59 Å, 3 Li at 1.88–1.95 Å
O ×4 at 0.4555 0.6840 0.7378; neighbours 1 Si at 1.68 Å, 1 Ni at 1.82 Å, 2 Li at 1.97–2.24 Å
O ×4 at 0.4709 0.3299 0.7492; neighbours 1 Si at 1.60 Å, 3 Li at 1.85–1.93 Å
Volume 163.1 Å³ per formula unit, formation energy -3796 kJ/mol

### Ca3GaN3
Space group P6_3/m (No. 176), 14 atoms in the conventional cell
Cell: a = 7.162 Å, c = 5.051 Å
Ca ×6 at 0.9305 0.6498 0.2500; neighbours 5 N at 2.41–2.58 Å
Ga ×2 at 0.6667 0.3333 0.7500; neighbours 3 N at 1.90 Å
N ×6 at 0.9181 0.6108 0.7500; neighbours 1 Ga at 1.90 Å, 5 Ca at 2.41–2.58 Å
Volume 112.2 Å³ per formula unit, formation energy -588 kJ/mol

### Mg2NbN3
Space group Cmc2_1 (No. 36), 24 atoms in the conventional cell
Cell: a = 10.145 Å, b = 5.989 Å, c = 5.148 Å
Mg ×8 at 0.8310 0.6619 0.9774; neighbours 4 N at 2.07–2.13 Å
Nb ×4 at 0.5000 0.6694 0.9792; neighbours 4 N at 1.90–2.01 Å
N ×8 at 0.3441 0.1748 0.3863; neighbours 1 Nb at 1.90 Å, 3 Mg at 2.07–2.11 Å
N ×4 at 0.5000 0.6511 0.3654; neighbours 2 Nb at 1.99–2.01 Å, 2 Mg at 2.13 Å
Volume 78.2 Å³ per formula unit, formation energy -611 kJ/mol

Crystal structures of MgSc4Ti2O10 (±3 kcal/mol)

a) Cm, 211.0 Å³ per formula unit, energy above the lowest 0.0 kcal/mol
   Mg: 5 O at 1.98–2.18 Å
   Sc: 5 to 6 O at 1.96–2.90 Å
   Ti: 6 O at 1.92–2.26 Å
   O: 1 to 3 Sc at 1.96–2.90 Å, 1 to 2 Ti at 1.92–2.26 Å, 0 to 2 Mg at 1.98–2.18 Å
b) P1, 209.4 Å³ per formula unit, energy above the lowest 3.6 kcal/mol
   Mg: 5 O at 2.05–2.16 Å
   Sc: 5 to 6 O at 1.93–2.84 Å
   Ti: 5 to 6 O at 1.86–2.19 Å
   O: 2 to 3 Sc at 1.93–2.84 Å, 0 to 2 Ti at 1.86–2.19 Å, 0 to 2 Mg at 2.05–2.16 Å